Crystal structures (calculated, ±0.05 eV/atom)

### Mg14CoCuO16
Space group Pmmm (No. 47), 32 atoms in the conventional cell
Cell: a = 4.184 Å, b = 8.342 Å, c = 8.439 Å
Mg ×1; neighbours 6 O at 2.09–2.13 Å
Mg ×1; neighbours 6 O at 2.04–2.13 Å
Mg ×2; neighbours 6 O at 2.08–2.12 Å
Mg ×2; neighbours 6 O at 2.09–2.11 Å
Mg ×2; neighbours 6 O at 2.07–2.11 Å
Mg ×2; neighbours 6 O at 2.08–2.11 Å
Mg ×4; neighbours 6 O at 2.07–2.12 Å
Co ×1; neighbours 6 O at 2.05–2.13 Å
Cu ×1; neighbours 6 O at 2.04–2.17 Å
O ×2; neighbours 1 Cu at 2.04 Å, 5 Mg at 2.09–2.13 Å
O ×2; neighbours 5 Mg at 2.04–2.10 Å, 1 Co at 2.13 Å
O ×4; neighbours 6 Mg at 2.08–2.11 Å
O ×1; neighbours 4 Mg at 2.07–2.12 Å, 2 Cu at 2.09 Å
O ×1; neighbours 4 Mg at 2.08–2.10 Å, 2 Co at 2.09 Å
O ×1; neighbours 6 Mg at 2.09–2.11 Å
O ×1; neighbours 6 Mg at 2.09–2.11 Å
O ×2; neighbours 1 Co at 2.05 Å, 4 Mg at 2.07–2.09 Å, 1 Cu at 2.17 Å
O ×2; neighbours 6 Mg at 2.09–2.13 Å
Volume 294.5 Å³ per formula unit, formation energy −2.853 eV/atom

### MgCoCu2SnS4
Space group P1 (No. 1), 9 atoms in the conventional cell
Cell: a = 5.858 Å, b = 5.966 Å, c = 6.566 Å, α = 63.09 °, β = 65.08 °, γ = 78.03 °
Mg ×1; neighbours 4 S at 2.34–2.49 Å
Co ×1; neighbours 4 S at 2.29–2.38 Å
Cu ×1; neighbours 4 S at 2.34–2.46 Å
Cu ×1; neighbours 3 S at 2.24–2.30 Å
Sn ×1; neighbours 4 S at 2.60–3.12 Å
S ×1; neighbours 2 Cu at 2.24–2.37 Å, 1 Co at 2.31 Å, 1 Mg at 2.36 Å, 1 Sn at 3.12 Å
S ×1; neighbours 2 Cu at 2.30–2.38 Å, 1 Co at 2.31 Å, 1 Mg at 2.48 Å, 1 Sn at 2.79 Å
S ×1; neighbours 2 Cu at 2.29–2.46 Å, 1 Co at 2.38 Å, 1 Mg at 2.49 Å, 1 Sn at 2.66 Å
S ×1; neighbours 1 Co at 2.29 Å, 1 Cu at 2.34 Å, 1 Mg at 2.34 Å, 1 Sn at 2.60 Å
Volume 185.5 Å³ per formula unit, formation energy −0.543 eV/atom

### MgCoCu2SnS4
Space group P1 (No. 1), 9 atoms in the conventional cell
Cell: a = 5.954 Å, b = 6.147 Å, c = 6.231 Å, α = 110.94 °, β = 116.93 °, γ = 98.78 °
Mg ×1; neighbours 4 S at 2.44–2.56 Å
Co ×1; neighbours 4 S at 2.29–2.34 Å
Cu ×1; neighbours 3 S at 2.30–2.34 Å
Cu ×1; neighbours 3 S at 2.29–2.44 Å
Sn ×1; neighbours 5 S at 2.60–3.35 Å
S ×1; neighbours 1 Cu at 2.29 Å, 1 Co at 2.34 Å, 1 Mg at 2.56 Å, 1 Sn at 2.64 Å
S ×1; neighbours 2 Cu at 2.29–2.30 Å, 1 Co at 2.30 Å, 1 Mg at 2.47 Å, 1 Sn at 2.99 Å
S ×1; neighbours 1 Co at 2.29 Å, 1 Cu at 2.30 Å, 1 Mg at 2.50 Å, 2 Sn at 2.60–3.35 Å
S ×1; neighbours 1 Co at 2.30 Å, 2 Cu at 2.34–2.44 Å, 1 Mg at 2.44 Å, 1 Sn at 2.71 Å
Volume 175.8 Å³ per formula unit, formation energy −0.547 eV/atom

### Co3Cu2Mn3O16
Space group Cm (No. 8), 48 atoms in the conventional cell
Cell: a = 9.704 Å, b = 5.580 Å, c = 8.775 Å, β = 92.46 °
Mn ×2; neighbours 6 O at 1.88 Å
Mn ×4; neighbours 6 O at 1.86–1.92 Å, 2 Mn at 2.77–2.81 Å
Co ×4; neighbours 6 O at 1.82–1.89 Å
Co ×2; neighbours 6 O at 1.81–1.89 Å
Cu ×2; neighbours 6 O at 1.91–1.98 Å
Cu ×2; neighbours 6 O at 1.89–2.10 Å
O ×4; neighbours 1 Co at 1.81 Å, 1 Mn at 1.87 Å, 1 Cu at 1.97 Å
O ×2; neighbours 2 Co at 1.88 Å, 1 Cu at 1.93 Å
O ×2; neighbours 1 Mn at 1.88 Å, 2 Co at 1.88 Å
O ×2; neighbours 2 Co at 1.89 Å, 1 Mn at 1.89 Å
O ×2; neighbours 2 Mn at 1.89 Å, 1 Co at 1.89 Å
O ×4; neighbours 1 Co at 1.87 Å, 1 Mn at 1.88 Å, 1 Cu at 1.98 Å
O ×2; neighbours 2 Co at 1.82 Å, 1 Cu at 2.10 Å
O ×2; neighbours 2 Mn at 1.86 Å, 1 Cu at 1.91 Å
O ×4; neighbours 1 Co at 1.89 Å, 1 Cu at 1.89 Å, 1 Mn at 1.92 Å
O ×2; neighbours 2 Mn at 1.88 Å, 1 Co at 1.89 Å
O ×4; neighbours 1 Co at 1.82 Å, 1 Cu at 1.89 Å, 1 Mn at 1.89 Å
O ×2; neighbours 2 Mn at 1.87 Å, 1 Cu at 2.07 Å
Volume 237.3 Å³ per formula unit, formation energy −1.025 eV/atom

### CoCu4MnSn2S8
Space group P1 (No. 1), 16 atoms in the conventional cell
Cell: a = 5.409 Å, b = 6.646 Å, c = 10.136 Å, α = 77.18 °, β = 74.54 °, γ = 66.00 °
Mn ×1; neighbours 4 S at 2.41 Å
Co ×1; neighbours 4 S at 2.30 Å
Cu ×1; neighbours 4 S at 2.30 Å
Cu ×1; neighbours 4 S at 2.30 Å
Cu ×1; neighbours 4 S at 2.31 Å
Cu ×1; neighbours 4 S at 2.31 Å
Sn ×1; neighbours 4 S at 2.40 Å
Sn ×1; neighbours 4 S at 2.40 Å
S ×1; neighbours 2 Cu at 2.32 Å, 1 Sn at 2.40 Å, 1 Mn at 2.41 Å
S ×1; neighbours 2 Cu at 2.30–2.32 Å, 1 Co at 2.30 Å, 1 Sn at 2.41 Å
S ×1; neighbours 2 Cu at 2.31 Å, 1 Sn at 2.40 Å, 1 Mn at 2.41 Å
S ×1; neighbours 1 Co at 2.30 Å, 2 Cu at 2.30 Å, 1 Sn at 2.41 Å
S ×1; neighbours 1 Co at 2.30 Å, 2 Cu at 2.31 Å, 1 Sn at 2.41 Å
S ×1; neighbours 2 Cu at 2.31 Å, 1 Sn at 2.40 Å, 1 Mn at 2.41 Å
S ×1; neighbours 2 Cu at 2.31 Å, 1 Sn at 2.40 Å, 1 Mn at 2.41 Å
S ×1; neighbours 1 Co at 2.30 Å, 2 Cu at 2.31 Å, 1 Sn at 2.41 Å
Volume 318.1 Å³ per formula unit, formation energy −0.572 eV/atom

### SmMnCo3Cu
Space group P-6m2 (No. 187), 6 atoms in the conventional cell
Cell: a = 5.006 Å, c = 4.084 Å
Sm ×1; neighbours 3 Cu at 2.89 Å, 3 Mn at 2.89 Å, 12 Co at 3.23 Å, 2 Sm at 4.08 Å
Mn ×1; neighbours 6 Co at 2.51 Å, 3 Cu at 2.89 Å, 3 Sm at 2.89 Å
Co ×3; neighbours 4 Co at 2.49–2.52 Å, 2 Cu at 2.50 Å, 2 Mn at 2.51 Å, 4 Sm at 3.23 Å
Cu ×1; neighbours 6 Co at 2.50 Å, 3 Sm at 2.89 Å, 3 Mn at 2.89 Å
Volume 88.7 Å³ per formula unit, formation energy −0.045 eV/atom